## Crystal structures of NaLa2MnTi2O9 (calculated, ±10 kJ/mol)

1) P1, 174.2 Å³ per formula unit, energy above the lowest 0.0 kJ/mol
   Na: 10 O at 2.40–2.94 Å
   La: 12 O at 2.41–3.09 Å
   Ti: 6 O at 1.87–2.04 Å
   Mn: 6 O at 1.89–2.12 Å
   O: 0 to 2 Ti at 1.87–2.04 Å, 0 to 2 Na at 2.40–2.94 Å, 2 to 4 La at 2.41–3.09 Å, 0 to 2 Mn at 1.89–2.12 Å
2) C2, 173.9 Å³ per formula unit, energy above the lowest 0.7 kJ/mol
   Na: 11 O at 2.39–2.99 Å
   La: 12 O at 2.41–3.11 Å
   Ti: 6 O at 1.88–2.02 Å
   Mn: 6 O at 1.88–2.10 Å
   O: 0 to 2 Ti at 1.88–2.02 Å, 0 to 2 Na at 2.39–2.99 Å, 2 to 4 La at 2.41–3.11 Å, 0 to 2 Mn at 1.88–2.10 Å